Relaxed crystal structures (calculated, ±0.05 eV per atom)

VH2
Space group Fm-3m (No. 225), 12 atoms in the conventional cell
Cell: a = 4.212 Å
V ×4 at 0.5000 0.0000 0.5000
H ×8 at 0.7500 0.2500 0.7500
Volume 18.7 Å³ per formula unit, formation energy -0.66 eV per formula unit
Same arrangement of atoms: K2Se, Cu2Se, ZrO2, AcH2

Na3Ca3SnPS5O24
Space group P1 (No. 1), 111 atoms in the conventional cell
Cell: a = 8.764 Å, b = 8.801 Å, c = 23.134 Å, α = 90.57 °, β = 90.12 °, γ = 119.48 °
Na: neighbours 5 to 8 O at 2.21–2.95 Å
Ca: neighbours 6 to 7 O at 2.14–2.92 Å
Sn: neighbours 6 O at 1.95–2.11 Å
P: neighbours 4 O at 1.49–1.58 Å
S: neighbours 4 O at 1.43–1.52 Å
O: neighbours 0 to 1 S at 1.43–1.52 Å, 0 to 2 Ca at 2.14–2.92 Å, 0 to 2 Na at 2.21–2.95 Å, 0 to 1 P at 1.49–1.58 Å, 0 to 1 Sn at 1.95–2.11 Å
Volume 517.7 Å³ per formula unit, formation energy -82.82 eV per formula unit